Relaxed crystal structures (computed, ±0.05 eV/atom)

### Ir3Rh
Space group I4/mmm (No. 139), 8 atoms in the conventional cell
Cell: a = 3.814 Å, c = 7.634 Å
Ir ×4; neighbours 8 Ir at 2.70 Å, 4 Rh at 2.70 Å
Ir ×2; neighbours 4 Rh at 2.70 Å, 8 Ir at 2.70 Å
Rh ×2; neighbours 12 Ir at 2.70 Å
Volume 55.5 Å³ per formula unit, formation energy -0.023 eV/atom

### GdFe3B4O12
Space group P3_121 (No. 152), 60 atoms in the conventional cell
Cell: a = 9.519 Å, c = 7.532 Å
Gd ×3; neighbours 10 O at 2.34–3.14 Å
Fe ×6; neighbours 6 O at 1.96–2.05 Å
Fe ×3; neighbours 6 O at 1.96–2.04 Å
B ×3; neighbours 3 O at 1.37 Å
B ×3; neighbours 3 O at 1.37 Å
B ×6; neighbours 3 O at 1.36–1.38 Å
O ×6; neighbours 1 B at 1.38 Å, 2 Fe at 2.01 Å
O ×6; neighbours 1 B at 1.38 Å, 2 Fe at 2.04–2.05 Å, 1 Gd at 2.85 Å
O ×6; neighbours 1 B at 1.37 Å, 1 Fe at 1.96 Å, 1 Gd at 2.34 Å
O ×6; neighbours 1 B at 1.38 Å, 1 Fe at 1.96 Å, 1 Gd at 2.39 Å
O ×3; neighbours 1 B at 1.37 Å, 2 Fe at 2.04 Å, 2 Gd at 3.14 Å
O ×6; neighbours 1 B at 1.36 Å, 1 Fe at 1.97 Å, 1 Gd at 2.34 Å
O ×3; neighbours 1 B at 1.37 Å, 2 Fe at 2.00 Å
Volume 197.0 Å³ per formula unit, formation energy -2.511 eV/atom

### LiVP2O7
Space group P2_1 (No. 4), 22 atoms in the conventional cell
Cell: a = 5.685 Å, b = 8.099 Å, c = 6.150 Å, β = 105.78 °
Li ×2; neighbours 4 O at 1.85–2.16 Å
V ×2; neighbours 6 O at 1.94–2.14 Å
P ×2; neighbours 4 O at 1.50–1.60 Å
P ×2; neighbours 4 O at 1.51–1.59 Å
O ×2; neighbours 1 P at 1.51 Å, 1 V at 2.07 Å, 1 Li at 2.16 Å
O ×2; neighbours 1 P at 1.52 Å, 1 Li at 1.85 Å, 1 V at 2.14 Å
O ×2; neighbours 1 P at 1.51 Å, 1 Li at 2.00 Å, 1 V at 2.02 Å
O ×2; neighbours 1 P at 1.52 Å, 1 V at 1.98 Å, 1 Li at 2.03 Å
O ×2; neighbours 1 P at 1.50 Å, 1 V at 1.94 Å
O ×2; neighbours 1 P at 1.53 Å, 1 V at 1.94 Å
O ×2; neighbours 2 P at 1.59 Å
Volume 136.2 Å³ per formula unit, formation energy -2.548 eV/atom

### S
Space group Pca2_1 (No. 29), 88 atoms in the conventional cell
Cell: a = 14.802 Å, b = 8.298 Å, c = 17.885 Å
S ×4; neighbours 2 S at 2.06 Å
S ×4; neighbours 2 S at 2.06 Å
S ×4; neighbours 2 S at 2.06 Å
S ×4; neighbours 2 S at 2.06–2.07 Å
S ×4; neighbours 2 S at 2.06–2.08 Å
S ×4; neighbours 2 S at 2.04–2.07 Å
S ×4; neighbours 2 S at 2.06–2.08 Å
S ×4; neighbours 2 S at 2.06 Å
S ×4; neighbours 2 S at 2.06–2.07 Å
S ×4; neighbours 2 S at 2.06–2.07 Å
S ×4; neighbours 2 S at 2.06–2.07 Å
S ×4; neighbours 2 S at 2.05–2.10 Å
S ×4; neighbours 2 S at 2.05–2.08 Å
S ×4; neighbours 2 S at 2.06 Å
S ×4; neighbours 2 S at 2.04–2.07 Å
S ×4; neighbours 2 S at 2.04–2.08 Å
S ×4; neighbours 2 S at 2.06 Å
S ×4; neighbours 2 S at 2.04–2.10 Å
S ×4; neighbours 2 S at 2.04–2.10 Å
S ×4; neighbours 2 S at 2.06 Å
S ×4; neighbours 2 S at 2.06 Å
S ×4; neighbours 2 S at 2.04–2.10 Å
Volume 25.0 Å³ per formula unit, formation energy 0.027 eV/atom